Crystal structures (computed, machine-learned potential, ±0.05 eV per atom)

### NaHO
Space group Pbcm (No. 57), 12 atoms in the conventional cell
Cell: a = 3.130 Å, b = 5.929 Å, c = 6.113 Å
Na ×4 at 0.8375 0.2500 0.5000; neighbours 6 O at 2.33–2.53 Å
H ×4 at 0.5468 0.5158 0.7500; neighbours 1 O at 0.96 Å
O ×4 at 0.2877 0.4283 0.7500; neighbours 1 H at 0.96 Å, 6 Na at 2.33–2.53 Å
Volume 28.4 Å³ per formula unit, formation energy -4.55 eV per formula unit

### NaHO
Space group Pc (No. 7), 6 atoms in the conventional cell
Cell: a = 3.488 Å, b = 3.483 Å, c = 5.349 Å, β = 116.96 °
Na ×2 at 0.5200 0.3363 0.2373; neighbours 6 O at 2.31–2.63 Å
H ×2 at 0.0205 0.0788 0.6109; neighbours 1 O at 0.96 Å
O ×2 at 0.0166 0.2042 0.7703; neighbours 1 H at 0.96 Å, 6 Na at 2.31–2.63 Å
Volume 29.0 Å³ per formula unit, formation energy -4.46 eV per formula unit

### NaH3O2
Space group Pbca (No. 61), 48 atoms in the conventional cell
Cell: a = 6.059 Å, b = 11.498 Å, c = 6.159 Å
Na ×8 at 0.7977 0.4443 0.8607; neighbours 6 O at 2.30–2.94 Å
H ×8 at 0.0633 0.1334 0.7208; neighbours 1 O at 0.99 Å
H ×8 at 0.9000 0.1295 0.9300; neighbours 1 O at 0.99 Å
H ×8 at 0.1254 0.2938 0.9284; neighbours 1 O at 0.97 Å
O ×8 at 0.0544 0.1197 0.8795; neighbours 2 H at 0.99 Å, 3 Na at 2.30–2.94 Å
O ×8 at 0.1430 0.3756 0.9594; neighbours 1 H at 0.97 Å, 3 Na at 2.32–2.38 Å
Volume 53.6 Å³ per formula unit, formation energy -8.05 eV per formula unit